MgZTl (P-62m), Z = La, Ce, Tb, Ho and Lu (calculated, from a machine-learned potential, ±1.2 kcal/mol per atom)

| compound | a (Å) | c (Å) | Z–Tl distance (Å) | formation energy (kcal/mol) |
| --- | --- | --- | --- | --- |
| MgLaTl | 7.783 | 4.765 | 3.29 | -36 |
| MgCeTl | 7.717 | 4.729 | 3.27 | -35 |
| MgTbTl | 7.510 | 4.588 | 3.20 | -33 |
| MgHoTl | 7.484 | 4.549 | 3.18 | -33 |
| MgLuTl | 7.382 | 4.521 | 3.15 | -29 |

* * *

MgJ2Tl (Fm-3m), J = La, Pr, Nd, Eu, Ho, Tm and Yb (±0.05 eV/atom)

- MgLa2Tl: a 7.858 Å, shortest distance from J 3.40 Å, energy of formation −0.370 eV/atom
- MgPr2Tl: a 7.702 Å, shortest distance from J 3.34 Å, energy of formation −0.364 eV/atom
- MgNd2Tl: a 7.663 Å, shortest distance from J 3.32 Å, energy of formation −0.362 eV/atom
- MgEu2Tl: a 7.963 Å, shortest distance from J 3.45 Å, energy of formation −0.341 eV/atom
- MgHo2Tl: a 7.443 Å, shortest distance from J 3.22 Å, energy of formation −0.325 eV/atom
- MgTm2Tl: a 7.409 Å, shortest distance from J 3.21 Å, energy of formation −0.291 eV/atom
- MgYb2Tl: a 7.658 Å, shortest distance from J 3.32 Å, energy of formation −0.324 eV/atom

* * *

MgRTl (P-62m), R = Pr, Nd, Sm, Gd, Dy, Er and Tm (±5 kJ/mol per atom)

compound: MgPrTl, MgNdTl, MgSmTl, MgGdTl, MgDyTl, MgErTl, MgTmTl
a (Å): 7.671, 7.640, 7.595, 7.542, 7.501, 7.468, 7.453
c (Å): 4.692, 4.670, 4.631, 4.608, 4.563, 4.536, 4.535
R–Tl distance (Å): 3.25, 3.24, 3.22, 3.21, 3.19, 3.18, 3.17
energy of formation (kJ/mol): -149, -148, -145, -141, -139, -133, -129

* * *

Crystal structures (±1.2 kcal/mol per atom)

TlMnP3O9
Space group Pnma (No. 62), 56 atoms in the conventional cell
Cell: a = 9.351 Å, b = 7.337 Å, c = 12.163 Å
Mn ×4; neighbours 6 O at 2.11–2.19 Å
Tl ×4; neighbours 8 O at 2.79–3.12 Å
P ×4; neighbours 4 O at 1.46–1.61 Å
P ×8; neighbours 4 O at 1.48–1.61 Å
O ×4; neighbours 1 P at 1.46 Å, 1 Mn at 2.11 Å
O ×8; neighbours 2 P at 1.60 Å
O ×4; neighbours 1 P at 1.49 Å, 1 Mn at 2.19 Å, 1 Tl at 2.79 Å
O ×4; neighbours 2 P at 1.61 Å, 1 Tl at 3.12 Å
O ×8; neighbours 1 P at 1.49 Å, 1 Mn at 2.19 Å, 2 Tl at 2.92–3.03 Å
O ×8; neighbours 1 P at 1.48 Å, 1 Mn at 2.14 Å, 1 Tl at 3.10 Å
Volume 208.6 Å³ per formula unit, formation energy −751 kcal/mol

---

IF7
Space group Pcca (No. 54), 32 atoms in the conventional cell
Cell: a = 8.495 Å, b = 5.980 Å, c = 8.807 Å
I ×4; neighbours 7 F at 1.80–1.87 Å
F ×4; neighbours 1 I at 1.87 Å
F ×8; neighbours 1 I at 1.80 Å
F ×8; neighbours 1 I at 1.86 Å
F ×8; neighbours 1 I at 1.86 Å
Volume 111.8 Å³ per formula unit, formation energy −240 kcal/mol

---

FeCl2O4
Space group Pnnm (No. 58), 14 atoms in the conventional cell
Cell: a = 5.487 Å, b = 6.966 Å, c = 5.369 Å
Fe ×2; neighbours 4 O at 2.03 Å, 2 Cl at 2.76 Å
Cl ×4; neighbours 2 O at 1.57 Å, 1 Fe at 2.76 Å
O ×8; neighbours 1 Cl at 1.57 Å, 1 Fe at 2.03 Å
Volume 102.6 Å³ per formula unit, formation energy −26 kcal/mol

---

Ba3ZnTa2O9
Space group P-3m1 (No. 164), 15 atoms in the conventional cell
Cell: a = 5.759 Å, c = 7.083 Å
Ba ×2; neighbours 12 O at 2.88–2.91 Å
Ba ×1; neighbours 12 O at 2.86–2.88 Å
Ta ×2; neighbours 6 O at 1.92–2.08 Å
Zn ×1; neighbours 6 O at 2.12 Å
O ×6; neighbours 1 Ta at 1.92 Å, 1 Zn at 2.12 Å, 4 Ba at 2.86–2.89 Å
O ×3; neighbours 2 Ta at 2.08 Å, 4 Ba at 2.88–2.91 Å
Volume 203.4 Å³ per formula unit, formation energy −1101 kcal/mol

---

SrOs2P2
Space group I4/mmm (No. 139), 10 atoms in the conventional cell
Cell: a = 4.032 Å, c = 11.205 Å
Sr ×2; neighbours 8 P at 3.28 Å, 8 Os at 3.45 Å, 4 Sr at 4.03 Å
P ×4; neighbours 4 Os at 2.33 Å, 4 Sr at 3.28 Å
Os ×4; neighbours 4 P at 2.33 Å, 4 Os at 2.85 Å, 4 Sr at 3.45 Å
Volume 91.1 Å³ per formula unit, formation energy −70 kcal/mol

---

Mn4Nb2O9
Space group P-3c1 (No. 165), 30 atoms in the conventional cell
Cell: a = 5.306 Å, c = 14.230 Å
Mn ×4; neighbours 6 O at 2.08–2.31 Å
Mn ×4; neighbours 6 O at 2.14–2.25 Å
Nb ×4; neighbours 6 O at 1.89–2.13 Å
O ×6; neighbours 2 Mn at 2.08 Å, 2 Nb at 2.13 Å
O ×12; neighbours 1 Nb at 1.89 Å, 3 Mn at 2.14–2.31 Å
Volume 173.5 Å³ per formula unit, formation energy −865 kcal/mol

---

Li2BeH4
Space group P2_1/c (No. 14), 56 atoms in the conventional cell
Cell: a = 6.931 Å, b = 8.165 Å, c = 8.192 Å, β = 93.46 °
Li ×4; neighbours 6 H at 1.83–2.13 Å
Li ×4; neighbours 5 H at 1.88–2.09 Å
Li ×4; neighbours 7 H at 1.87–2.35 Å
Li ×4; neighbours 4 H at 1.82–1.93 Å
Be ×4; neighbours 4 H at 1.42 Å
Be ×4; neighbours 4 H at 1.42 Å
H ×4; neighbours 1 Be at 1.43 Å, 3 Li at 1.90–1.98 Å
H ×4; neighbours 1 Be at 1.43 Å, 3 Li at 1.90–2.06 Å
H ×4; neighbours 1 Be at 1.43 Å, 3 Li at 1.82–1.87 Å
H ×4; neighbours 1 Be at 1.43 Å, 3 Li at 1.87–2.13 Å
H ×4; neighbours 1 Be at 1.42 Å, 2 Li at 1.88–1.99 Å
H ×4; neighbours 1 Be at 1.43 Å, 3 Li at 1.85–2.35 Å
H ×4; neighbours 1 Be at 1.42 Å, 3 Li at 1.83–2.09 Å
H ×4; neighbours 1 Be at 1.42 Å, 2 Li at 1.97–2.13 Å
Volume 57.8 Å³ per formula unit, formation energy −60 kcal/mol

---

La5CuBi3
Space group P6_3/mcm (No. 193), 18 atoms in the conventional cell
Cell: a = 9.720 Å, c = 6.652 Å
La ×4; neighbours 8 La at 3.33–4.00 Å, 6 Bi at 3.46 Å
La ×6; neighbours 2 Cu at 3.04 Å, 5 Bi at 3.29–3.52 Å, 10 La at 4.00–4.41 Å
Cu ×2; neighbours 6 La at 3.04 Å
Bi ×6; neighbours 9 La at 3.29–3.52 Å
Volume 272.1 Å³ per formula unit, formation energy −188 kcal/mol

* * *

Tl2MgMn2O6 polymorphs (±7 kJ/mol)

a) R-3, 134.0 Å³ per formula unit, energy above the lowest 84.1 kJ/mol; a = 5.454 Å, c = 15.607 Å
   Mg (0.333, 0.667, 0.167): 6 O at 2.08 Å
   Mn (0.667, 0.333, 0.008): 6 O at 2.14–2.26 Å
   Tl (0.667, 0.333, 0.206): 6 O at 2.15–2.53 Å
   O (0.660, 0.952, 0.245): 1 Mg at 2.08 Å, 2 Mn at 2.14–2.26 Å, 2 Tl at 2.15–2.53 Å

b) R3, 164.1 Å³ per formula unit, energy above the lowest 225.3 kJ/mol; a = 5.063 Å, c = 22.175 Å
   Mg (0.000, 0.000, 0.772): 3 O at 1.99 Å
   Mn (0.667, 0.333, 0.992): 6 O at 1.85–1.97 Å
   Mn (0.667, 0.333, 0.666): 6 O at 1.89–1.93 Å
   Tl (0.000, 0.000, 0.895): 3 O at 2.27 Å
   Tl (0.333, 0.667, 0.771): 3 O at 2.33 Å
   O (0.620, 0.992, 0.951): 2 Mn at 1.85–1.89 Å, 1 Tl at 2.27 Å
   O (0.323, 0.051, 0.714): 2 Mn at 1.93–1.97 Å, 1 Mg at 1.99 Å, 1 Tl at 2.33 Å

c) R-3, 163.7 Å³ per formula unit, energy above the lowest 0.0 kJ/mol; a = 4.972 Å, c = 22.943 Å
   Mg (0.333, 0.667, 0.667): 6 O at 2.03 Å
   Mn (0.000, 0.000, 0.333): 6 O at 1.91 Å
   Tl (0.667, 0.333, 0.458): 3 O at 2.54 Å
   O (0.019, 0.686, 0.378): 2 Mn at 1.91 Å, 1 Mg at 2.03 Å, 1 Tl at 2.54 Å

* * *

MnTl3 polymorphs (±3 kJ/mol)

a) P6_3/mmc, 98.8 Å³ per formula unit, energy above the lowest 2.6 kJ/mol; a = 6.472 Å, c = 5.444 Å
   Mn (0.667, 0.333, 0.250): 12 Tl at 3.24–3.29 Å
   Tl (0.338, 0.169, 0.750): 8 Tl at 3.19–3.32 Å, 4 Mn at 3.24–3.29 Å
b) I4/mmm, 98.2 Å³ per formula unit, energy above the lowest 0.0 kJ/mol; a = 4.523 Å, c = 9.595 Å
   Mn (0.500, 0.500, 0.500): 12 Tl at 3.20–3.30 Å
   Tl (0.500, 0.000, 0.750): 8 Tl at 3.20–3.30 Å, 4 Mn at 3.30 Å
   Tl (0.000, 0.000, 0.500): 4 Mn at 3.20 Å, 8 Tl at 3.30 Å

* * *

TlMo2P3O13 polymorphs (±3 kcal/mol)

A) P2_1/c, 277.9 Å³ per formula unit, energy above the lowest 0.1 kcal/mol; a = 9.762 Å, b = 18.575 Å, c = 6.391 Å, β = 106.4 °
   Tl: 6 O at 2.82–3.11 Å
   Mo: 6 O at 1.66–2.17 Å
   P: 4 O at 1.49–1.60 Å
   O: 0 to 2 P at 1.49–1.60 Å, 0 to 1 Mo at 1.66–2.17 Å, 0 to 1 Tl at 2.82–3.11 Å

B) P2_1, 280.6 Å³ per formula unit, energy above the lowest 0.0 kcal/mol; a = 6.383 Å, b = 18.912 Å, c = 9.713 Å, β = 106.9 °
   Tl: 5 to 7 O at 2.79–3.12 Å
   Mo: 6 O at 1.66–2.21 Å
   P: 4 O at 1.50–1.61 Å
   O: 0 to 2 P at 1.50–1.61 Å, 0 to 1 Mo at 1.66–2.21 Å, 0 to 2 Tl at 2.79–3.12 Å

* * *

TlGMo2O8 (Pbcn), G = Ce, Pr, Sm, Eu and Gd (±0.03 eV per atom)

- TlCeMo2O8: a 5.197 Å, b 18.313 Å, c 8.213 Å, formation energy from the elements −28.10 eV per formula unit
- TlPrMo2O8: a 5.179 Å, b 18.313 Å, c 8.179 Å, formation energy from the elements −27.97 eV per formula unit
- TlSmMo2O8: a 5.129 Å, b 18.484 Å, c 8.061 Å, formation energy from the elements −28.00 eV per formula unit
- TlEuMo2O8: a 5.122 Å, b 18.484 Å, c 8.038 Å, formation energy from the elements −27.10 eV per formula unit
- TlGdMo2O8: a 5.105 Å, b 18.588 Å, c 7.985 Å, formation energy from the elements −28.05 eV per formula unit